## Crystal structures (calculated, machine-learned potential, ±1.2 kcal/mol per atom)

NbH4Se2
Space group P1 (No. 1), 14 atoms in the conventional cell
Cell: a = 3.394 Å, b = 5.976 Å, c = 9.993 Å, α = 99.94 °, β = 91.79 °, γ = 92.04 °
Nb ×1 at 0.2318 0.3812 0.3733; neighbours 1 H at 1.76 Å, 5 Se at 2.38–2.82 Å
Nb ×1 at 0.5861 0.3881 0.7028; neighbours 5 H at 1.74–2.10 Å, 5 Se at 2.64–2.77 Å
H ×1 at 0.0709 0.2346 0.6621; neighbours 2 Nb at 1.93 Å
H ×1 at 0.1035 0.2587 0.9584; neighbours 1 Se at 1.48 Å
H ×1 at 0.6153 0.9294 0.9955
H ×1 at 0.0665 0.1587 0.2416; neighbours 1 Nb at 1.76 Å
H ×1 at 0.6074 0.0269 0.0533
H ×1 at 0.5375 0.0476 0.7294; neighbours 1 Nb at 2.10 Å
H ×1 at 0.6010 0.6702 0.7831; neighbours 1 Nb at 1.74 Å
H ×1 at 0.5965 0.1116 0.8024; neighbours 1 Nb at 2.07 Å
Se ×1 at 0.1118 0.4798 0.9116; neighbours 1 H at 1.48 Å, 2 Nb at 2.67 Å
Se ×1 at 0.6541 0.5603 0.2347; neighbours 2 Nb at 2.38–2.72 Å
Se ×1 at 0.6298 0.1017 0.4551; neighbours 3 Nb at 2.42–2.82 Å
Se ×1 at 0.0879 0.6511 0.5966; neighbours 3 Nb at 2.59–2.67 Å
Volume 99.7 Å³ per formula unit, formation energy -32 kcal/mol

Na2Ga4Ta4Si5S7O48
Space group P1 (No. 1), 210 atoms in the conventional cell
Cell: a = 8.508 Å, b = 14.777 Å, c = 22.108 Å, α = 89.74 °, β = 89.74 °, γ = 89.73 °
Na: neighbours 6 to 7 O at 2.26–2.94 Å
Ta: neighbours 6 O at 1.82–2.22 Å
Ga: neighbours 4 to 6 O at 1.77–2.34 Å
Si: neighbours 4 O at 1.56–1.69 Å
S: neighbours 4 O at 1.42–1.52 Å
O: neighbours 0 to 1 Si at 1.56–1.69 Å, 0 to 1 Ga at 1.77–2.34 Å, 0 to 1 Na at 2.26–2.94 Å, 0 to 1 Ta at 1.82–2.22 Å, 0 to 1 S at 1.42–1.52 Å
Volume 926.5 Å³ per formula unit, formation energy -3674 kcal/mol

HfGa2
Space group I4_1/amd (No. 141), 24 atoms in the conventional cell, origin choice 2
Cell: a = 4.025 Å, c = 25.406 Å
Hf ×8 at 0.0000 0.7500 0.2006; neighbours 10 Ga at 2.77–2.97 Å, 7 Hf at 3.22–4.03 Å
Ga ×8 at 0.5000 0.2500 0.8757; neighbours 4 Hf at 2.77–2.79 Å, 8 Ga at 2.85–3.02 Å
Ga ×8 at 0.5000 0.2500 0.0368; neighbours 6 Ga at 2.75–3.02 Å, 6 Hf at 2.86–2.97 Å
Volume 51.5 Å³ per formula unit, formation energy -38 kcal/mol
Same arrangement of atoms: ZrIn2, TiGa2, PuSn2, PuPb2

V2O3F
Space group C2/m (No. 12), 48 atoms in the conventional cell
Cell: a = 8.825 Å, b = 6.387 Å, c = 8.768 Å, β = 92.91 °
V ×4 at 0.8568 0.0000 0.8492; neighbours 4 O at 1.80–1.91 Å, 2 F at 2.18 Å, 1 V at 2.86 Å
V ×2 at 0.5000 0.0000 0.0000; neighbours 2 F at 1.95 Å, 4 O at 1.97–2.01 Å
V ×4 at 0.7591 0.0000 0.2353; neighbours 5 O at 1.91–2.02 Å, 1 F at 2.06 Å
V ×2 at 0.5000 0.5000 0.5000; neighbours 4 O at 1.94–2.02 Å, 2 F at 2.01 Å
V ×4 at 0.4002 0.0000 0.3636; neighbours 5 O at 1.72–1.96 Å, 1 F at 2.16 Å, 1 V at 2.86 Å
O ×8 at 0.2576 0.8049 0.2605; neighbours 3 V at 1.84–1.96 Å
O ×4 at 0.4700 0.0000 0.7764; neighbours 3 V at 1.72–2.02 Å
O ×4 at 0.9827 0.0000 0.2689; neighbours 3 V at 1.80–2.02 Å
O ×4 at 0.7280 0.0000 0.0184; neighbours 3 V at 1.91–2.01 Å
O ×4 at 0.5000 0.1962 0.5000; neighbours 3 V at 1.92–1.94 Å
F ×4 at 0.5000 0.6952 0.0000; neighbours 3 V at 1.95–2.18 Å
F ×4 at 0.2270 0.0000 0.5296; neighbours 3 V at 2.01–2.16 Å
Volume 61.7 Å³ per formula unit, formation energy -369 kcal/mol